# Crystal structures (calculated, machine-learned potential, ±0.05 eV/atom)

Mg4Ti3
Space group P6_3/m (No. 176), 14 atoms in the conventional cell
Cell: a = 8.049 Å, c = 4.909 Å
Mg ×6 at 0.2499 0.0535 0.2500; neighbours 7 Mg at 2.96–3.18 Å, 5 Ti at 2.99–3.08 Å
Mg ×2 at 0.6667 0.3333 0.2500; neighbours 3 Mg at 2.96 Å, 9 Ti at 2.97–3.13 Å
Ti ×6 at 0.4836 0.1081 0.7500; neighbours 4 Ti at 2.89–3.10 Å, 8 Mg at 2.97–3.13 Å
Volume 137.7 Å³ per formula unit, formation energy 0.173 eV/atom

MgTi2
Space group Cmcm (No. 63), 12 atoms in the conventional cell
Cell: a = 2.965 Å, b = 15.890 Å, c = 4.811 Å
Mg ×4 at 0.0000 0.7163 0.7500; neighbours 6 Mg at 2.96–3.02 Å, 6 Ti at 3.01–3.24 Å
Ti ×4 at 0.5000 0.8975 0.7500; neighbours 8 Ti at 2.82–2.96 Å, 4 Mg at 3.01–3.24 Å
Ti ×4 at 0.5000 0.5484 0.7500; neighbours 10 Ti at 2.82–2.96 Å, 2 Mg at 3.05 Å
Volume 56.7 Å³ per formula unit, formation energy 0.107 eV/atom